Reactions of solids, 0 K (calculated, machine-learned potential)

Ag3N + ScI3 = 3 AgI + ScN   -416 ± 30 kJ/mol
4 AgI + HfCl4 = 4 AgCl + HfI4   246 ± 9 kJ/mol
2 Ag3N + 3 ZnCl2 = 6 AgCl + Zn3N2   -165 ± 60 kJ/mol
Rb2O + BaSe = Rb2Se + BaO   -128 ± 14 kJ/mol
Cd3N2 + Lu2O3 = 3 CdO + 2 LuN   145 ± 30 kJ/mol
2 Sc2O3 + 3 HfSe2 = 2 Sc2Se3 + 3 HfO2   -89 ± 60 kJ/mol
YBr3 + LaI3 = YI3 + LaBr3   -9 ± 6 kJ/mol
3 Rb2S + Sc2O3 = 3 Rb2O + Sc2S3   935 ± 30 kJ/mol
3 BeCl2 + Sc2Se3 = 3 BeSe + 2 ScCl3   -59 ± 40 kJ/mol
6 ZnSe + Zr3N4 = 2 Zn3N2 + 3 ZrSe2   839 ± 60 kJ/mol


Rb2Se + 2 AgCl -> 2 RbCl + Ag2Se   -71 ± 5 kcal/mol
La2O3 + 2 LuF3 -> 2 LaF3 + Lu2O3   -50 ± 5 kcal/mol
NdCl3 + LuBr3 -> NdBr3 + LuCl3   3 ± 1.3 kcal/mol
4 GdN + 3 ZrBr4 -> 4 GdBr3 + Zr3N4   -225 ± 18 kcal/mol
K2O + CaTe -> K2Te + CaO   -63 ± 3 kcal/mol
2 LiCl + SrO -> Li2O + SrCl2   -6 ± 2 kcal/mol
Na3N + 3 AgBr -> 3 NaBr + Ag3N   -130 ± 8 kcal/mol
AlF3 + YI3 -> AlI3 + YF3   26 ± 1.3 kcal/mol


2 LiF + BaSe ⟶ Li2Se + BaF2   16 ± 4 kcal/mol
Ca3N2 + Sc2S3 ⟶ 3 CaS + 2 ScN   -185 ± 8 kcal/mol
3 Na2O + Y2S3 ⟶ 3 Na2S + Y2O3   -149 ± 7 kcal/mol
3 Rb2Se + Sc2Te3 ⟶ 3 Rb2Te + Sc2Se3   -46 ± 10 kcal/mol
3 ZnI2 + 2 YF3 ⟶ 3 ZnF2 + 2 YI3   129 ± 3 kcal/mol
4 Li3N + 3 HfS2 ⟶ 6 Li2S + Hf3N4   -396 ± 20 kcal/mol
3 Li2S + 2 AlBr3 ⟶ 6 LiBr + Al2S3   -89 ± 9 kcal/mol
Li2Te + Cs2Se ⟶ Li2Se + Cs2Te   -13 ± 4 kcal/mol
6 CdF2 + Hf3N4 ⟶ 2 Cd3N2 + 3 HfF4   14 ± 20 kcal/mol
2 NdN + Gd2Te3 ⟶ Nd2Te3 + 2 GdN   -25 ± 7 kcal/mol


2 Y2Se3 + 3 ZrCl4 -> 4 YCl3 + 3 ZrSe2   -3.19 ± 0.8 eV
Li3N + YI3 -> 3 LiI + YN   -4.03 ± 0.3 eV
2 AlN + La2O3 -> Al2O3 + 2 LaN   1.99 ± 0.3 eV
3 AgF + GaN -> Ag3N + GaF3   -0.75 ± 0.3 eV
3 BeTe + Y2Se3 -> 3 BeSe + Y2Te3   -0.40 ± 0.3 eV
3 SrO + Gd2S3 -> 3 SrS + Gd2O3   -3.56 ± 0.3 eV